# Relaxed crystal structures (calculated, ±0.03 eV per atom)

AuCl
Space group P1 (No. 1), 2 atoms in the conventional cell
Cell: a = 3.393 Å, b = 3.443 Å, c = 4.439 Å, α = 99.00 °, β = 90.28 °, γ = 119.46 °
Au ×1 at 0.2223 0.0394 0.1557
Cl ×1 at 0.3977 0.0206 0.6543
Volume 44.4 Å³ per formula unit, formation energy 0.15 eV per formula unit

AuCl
Space group P4_2/ncm (No. 138), 8 atoms in the conventional cell, origin choice 2
Cell: a = 4.281 Å, c = 10.636 Å
Au ×4 at 0.5000 0.5000 0.5000
Cl ×4 at 0.7500 0.7500 0.6642
Volume 48.7 Å³ per formula unit, formation energy -0.33 eV per formula unit